# Crystal structures (calculated, ±5 kJ/mol per atom)

AlTeO4
Space group P-1 (No. 2), 24 atoms in the conventional cell
Cell: a = 4.497 Å, b = 4.852 Å, c = 11.563 Å, α = 87.96 °, β = 88.22 °, γ = 87.55 °
Al ×2 at 0.0104 0.7570 0.4365; neighbours 6 O at 1.85–1.97 Å
Al ×2 at 0.5124 0.2511 0.0695; neighbours 6 O at 1.82–1.97 Å
Te ×2 at 0.9912 0.7421 0.1558; neighbours 4 O at 1.93–2.44 Å
Te ×2 at 0.4916 0.7424 0.6628; neighbours 6 O at 1.88–2.18 Å
O ×2 at 0.7681 0.9431 0.3304; neighbours 1 Al at 1.85 Å, 2 Te at 1.88–2.44 Å
O ×2 at 0.7356 0.4147 0.6723; neighbours 1 Al at 1.87 Å, 1 Te at 1.90 Å
O ×2 at 0.7700 0.4277 0.4409; neighbours 2 Al at 1.93–1.97 Å, 1 Te at 1.93 Å
O ×2 at 0.7608 0.9178 0.5554; neighbours 1 Te at 1.91 Å, 2 Al at 1.91 Å
O ×2 at 0.7252 0.9150 0.0417; neighbours 2 Al at 1.89–1.92 Å, 1 Te at 1.95 Å
O ×2 at 0.7373 0.4339 0.9539; neighbours 2 Al at 1.87 Å, 1 Te at 1.93 Å
O ×2 at 0.7524 0.4218 0.1856; neighbours 2 Te at 1.94–2.18 Å, 1 Al at 1.97 Å
O ×2 at 0.6694 0.8641 0.7960; neighbours 1 Al at 1.82 Å, 1 Te at 1.88 Å
Volume 63.0 Å³ per formula unit, formation energy -1180 kJ/mol

Ca3N2
Space group Ia-3 (No. 206), 80 atoms in the conventional cell
Cell: a = 11.424 Å
Ca ×48 at 0.6399 0.3675 0.0961; neighbours 4 N at 2.44–2.47 Å
N ×24 at 0.2500 0.2119 0.5000; neighbours 6 Ca at 2.44–2.47 Å
N ×8 at 0.5000 0.5000 0.0000; neighbours 6 Ca at 2.46 Å
Volume 93.2 Å³ per formula unit, formation energy -407 kJ/mol
Same arrangement of atoms: Sm2O3, Pm2O3, La2O3, Yb2O3

Sb2F13
Space group P1 (No. 1), 15 atoms in the conventional cell
Cell: a = 5.719 Å, b = 6.483 Å, c = 8.424 Å, α = 85.18 °, β = 70.20 °, γ = 77.14 °
Sb ×1 at 0.1782 0.7728 0.5580; neighbours 6 F at 1.83–2.05 Å
Sb ×1 at 0.8460 0.1892 0.4172; neighbours 6 F at 1.83–2.05 Å
F ×1 at 0.3695 0.5559 0.1203
F ×1 at 0.5004 0.7114 0.0280
F ×1 at 0.9876 0.9584 0.9978
F ×1 at 0.0446 0.0922 0.5810; neighbours 2 Sb at 2.04 Å
F ×1 at 0.9820 0.8707 0.3926; neighbours 2 Sb at 2.04 Å
F ×1 at 0.4492 0.8411 0.3856; neighbours 1 Sb at 1.84 Å
F ×1 at 0.5769 0.1195 0.5906; neighbours 1 Sb at 1.84 Å
F ×1 at 0.7686 0.4663 0.4844; neighbours 1 Sb at 1.84 Å
F ×1 at 0.2549 0.4946 0.4935; neighbours 1 Sb at 1.84 Å
F ×1 at 0.3263 0.7618 0.7214; neighbours 1 Sb at 1.83 Å
F ×1 at 0.6938 0.2007 0.2561; neighbours 1 Sb at 1.83 Å
F ×1 at 0.8660 0.7530 0.7101; neighbours 1 Sb at 1.84 Å
F ×1 at 0.1560 0.2123 0.2633; neighbours 1 Sb at 1.84 Å
Volume 286.5 Å³ per formula unit, formation energy -2595 kJ/mol

CH6N4O4
Space group P2_1/c (No. 14), 60 atoms in the conventional cell
Cell: a = 3.609 Å, b = 13.675 Å, c = 10.663 Å, β = 101.28 °
H ×4 at 0.8920 0.2819 0.4039; neighbours 1 N at 1.03 Å
H ×4 at 0.9400 0.3987 0.4448; neighbours 1 N at 1.03 Å
H ×4 at 0.6477 0.3252 0.5118; neighbours 1 N at 1.04 Å
H ×4 at 0.1886 0.2337 0.5979; neighbours 1 N at 1.02 Å
H ×4 at 0.1863 0.3443 0.6546; neighbours 1 N at 1.02 Å
H ×4 at 0.5903 0.5376 0.9101; neighbours 1 C at 1.07 Å
C ×4 at 0.7099 0.4927 0.8455; neighbours 1 H at 1.07 Å, 2 N at 1.36 Å
N ×4 at 0.9004 0.3300 0.4784; neighbours 3 H at 1.03–1.04 Å, 1 N at 1.44 Å
N ×4 at 0.2213 0.3055 0.5763; neighbours 2 H at 1.02 Å, 1 N at 1.44 Å
N ×4 at 0.7826 0.3972 0.8775; neighbours 2 O at 1.25 Å, 1 C at 1.36 Å
N ×4 at 0.7741 0.5360 0.7367; neighbours 2 O at 1.25 Å, 1 C at 1.36 Å
O ×4 at 0.7082 0.3709 0.9828; neighbours 1 N at 1.26 Å
O ×4 at 0.9143 0.3374 0.8090; neighbours 1 N at 1.25 Å
O ×4 at 0.9089 0.4922 0.6524; neighbours 1 N at 1.25 Å
O ×4 at 0.6888 0.6250 0.7246; neighbours 1 N at 1.26 Å
Volume 129.0 Å³ per formula unit, formation energy -256 kJ/mol

MgPb2Ti4O9F2
Space group Cm (No. 8), 36 atoms in the conventional cell
Cell: a = 14.784 Å, b = 3.944 Å, c = 10.217 Å, β = 133.22 °
Mg ×2 at 0.7589 0.5000 0.4291; neighbours 3 F at 1.88–2.00 Å, 2 O at 1.98–2.06 Å
Ti ×2 at 0.6658 0.0000 0.1096; neighbours 5 O at 1.79–2.13 Å, 1 F at 2.25 Å
Ti ×2 at 0.3153 0.0000 0.8611; neighbours 5 O at 1.92–2.12 Å, 1 F at 2.01 Å, 2 Ti at 2.81 Å
Ti ×2 at 0.1304 0.5000 0.6930; neighbours 6 O at 1.85–2.17 Å, 2 Ti at 2.81 Å
Ti ×2 at 0.8906 0.5000 0.3144; neighbours 6 O at 1.89–2.09 Å
Pb ×2 at 0.9836 0.0000 0.1925; neighbours 8 O at 2.36–2.90 Å
Pb ×2 at 0.9865 0.0000 0.7485; neighbours 5 O at 2.36–2.56 Å
O ×2 at 0.7029 0.5000 0.1808; neighbours 3 Ti at 2.04–2.09 Å, 1 Mg at 2.06 Å
O ×2 at 0.3168 0.5000 0.8592; neighbours 3 Ti at 1.97–2.02 Å, 1 Pb at 2.49 Å
O ×2 at 0.8610 0.0000 0.2725; neighbours 3 Ti at 2.00–2.13 Å, 1 Pb at 2.45 Å
O ×2 at 0.1323 0.0000 0.7201; neighbours 3 Ti at 1.99–2.01 Å, 1 Pb at 2.36 Å
O ×2 at 0.5077 0.0000 0.0101; neighbours 2 Ti at 1.80–2.12 Å, 2 Pb at 2.90 Å
O ×2 at 0.9344 0.5000 0.5469; neighbours 1 Mg at 1.98 Å, 2 Ti at 1.99–2.17 Å, 2 Pb at 2.56 Å
O ×2 at 0.0643 0.5000 0.4608; neighbours 2 Ti at 1.85–1.89 Å, 2 Pb at 2.89 Å
O ×2 at 0.1341 0.5000 0.9062; neighbours 2 Ti at 1.79–2.14 Å, 2 Pb at 2.54 Å
O ×2 at 0.8649 0.5000 0.0907; neighbours 2 Ti at 1.92–2.04 Å, 2 Pb at 2.36 Å
F ×2 at 0.7298 0.0000 0.3825; neighbours 2 Mg at 2.00 Å, 1 Ti at 2.25 Å
F ×2 at 0.2872 0.0000 0.6387; neighbours 1 Mg at 1.88 Å, 1 Ti at 2.01 Å
Volume 217.1 Å³ per formula unit, formation energy -4817 kJ/mol

K5Na3TaNb7O20
Space group P1 (No. 1), 144 atoms in the conventional cell
Cell: a = 11.289 Å, b = 11.330 Å, c = 17.386 Å, α = 108.91 °, β = 108.65 °, γ = 90.07 °
K: neighbours 9 to 10 O at 2.49–3.42 Å
Na: neighbours 7 to 9 O at 2.25–3.04 Å
Ta: neighbours 6 O at 1.91–2.28 Å
Nb: neighbours 4 to 6 O at 1.84–2.33 Å, 0 to 1 Nb at 2.61–2.89 Å
O: neighbours 0 to 4 Nb at 1.84–2.33 Å, 0 to 4 Na at 2.25–3.04 Å, 0 to 4 K at 2.49–3.42 Å, 0 to 2 Ta at 1.91–2.28 Å
Volume 494.9 Å³ per formula unit, formation energy -8408 kJ/mol